Crystal structures (calculated, ±3 kJ/mol per atom)

MgSc4Fe4O12
Space group P1 (No. 1), 21 atoms in the conventional cell
Cell: a = 5.177 Å, b = 5.416 Å, c = 8.476 Å, α = 86.11 °, β = 82.15 °, γ = 86.40 °
Mg ×1 at 0.4041 0.8522 0.8848; neighbours 5 O at 1.96–2.09 Å
Sc ×1 at 0.0431 0.0870 0.2821; neighbours 7 O at 2.08–2.50 Å
Sc ×1 at 0.4520 0.5976 0.2524; neighbours 6 O at 2.09–2.21 Å
Sc ×1 at 0.5356 0.3869 0.7361; neighbours 6 O at 2.04–2.25 Å
Sc ×1 at 0.9393 0.8818 0.7110; neighbours 7 O at 2.11–2.56 Å
Fe ×1 at 0.9938 0.4853 0.9877; neighbours 4 O at 1.94–1.99 Å
Fe ×1 at 0.9960 0.4846 0.4957; neighbours 4 O at 1.95–2.02 Å
Fe ×1 at 0.5760 0.1280 0.1006; neighbours 5 O at 1.91–2.04 Å
Fe ×1 at 0.4884 0.9896 0.4987; neighbours 6 O at 2.00–2.13 Å
O ×1 at 0.2063 0.6083 0.7922; neighbours 1 Fe at 1.96 Å, 1 Mg at 1.98 Å, 2 Sc at 2.04–2.11 Å
O ×1 at 0.1960 0.7941 0.4387; neighbours 2 Fe at 2.02–2.04 Å, 3 Sc at 2.18–2.56 Å
O ×1 at 0.2870 0.8863 0.1152; neighbours 1 Mg at 1.98 Å, 1 Fe at 2.04 Å, 2 Sc at 2.08 Å
O ×1 at 0.3020 0.2890 0.4007; neighbours 2 Fe at 1.96–2.02 Å, 2 Sc at 2.14–2.17 Å
O ×1 at 0.2909 0.3687 0.1015; neighbours 2 Fe at 1.91–1.97 Å, 2 Sc at 2.12–2.39 Å
O ×1 at 0.2884 0.0802 0.7079; neighbours 1 Fe at 2.00 Å, 1 Mg at 2.01 Å, 2 Sc at 2.16–2.20 Å
O ×1 at 0.6964 0.9017 0.2736; neighbours 2 Fe at 1.99–2.13 Å, 2 Sc at 2.12–2.17 Å
O ×1 at 0.7052 0.6144 0.8768; neighbours 1 Fe at 1.94 Å, 1 Mg at 1.96 Å, 2 Sc at 2.08–2.24 Å
O ×1 at 0.6870 0.6852 0.5780; neighbours 2 Fe at 1.95–2.01 Å, 2 Sc at 2.14–2.20 Å
O ×1 at 0.7001 0.0979 0.8800; neighbours 1 Fe at 1.91 Å, 1 Mg at 2.09 Å, 2 Sc at 2.13 Å
O ×1 at 0.7926 0.1779 0.5478; neighbours 2 Fe at 2.01–2.03 Å, 3 Sc at 2.21–2.50 Å
O ×1 at 0.7822 0.3659 0.1886; neighbours 2 Fe at 1.97–1.99 Å, 2 Sc at 2.09–2.15 Å
Volume 234.5 Å³ per formula unit, formation energy -5489 kJ/mol

KNa3Al4Ge4O16
Space group P2_1 (No. 4), 56 atoms in the conventional cell
Cell: a = 9.962 Å, b = 8.559 Å, c = 10.151 Å, β = 118.79 °
K ×2 at 0.9844 0.4253 0.4910; neighbours 11 O at 2.82–3.52 Å
Na ×2 at 0.5705 0.4277 0.0465; neighbours 6 O at 2.37–3.03 Å
Na ×2 at 0.4340 0.4295 0.5013; neighbours 5 O at 2.36–2.57 Å
Na ×2 at 0.9889 0.9298 0.0653; neighbours 7 O at 2.41–3.04 Å
Al ×2 at 0.6483 0.7389 0.8362; neighbours 4 O at 1.74 Å
Al ×2 at 0.7522 0.2377 0.5971; neighbours 4 O at 1.74 Å
Al ×2 at 0.9106 0.2417 0.1551; neighbours 4 O at 1.74 Å
Al ×2 at 0.3176 0.2476 0.7380; neighbours 4 O at 1.74 Å
Ge ×2 at 0.6480 0.1203 0.8347; neighbours 4 O at 1.73 Å
Ge ×2 at 0.7533 0.6209 0.5989; neighbours 4 O at 1.73 Å
Ge ×2 at 0.9111 0.6170 0.1564; neighbours 4 O at 1.73 Å
Ge ×2 at 0.3177 0.6097 0.7398; neighbours 4 O at 1.73 Å
O ×2 at 0.5159 0.2396 0.8512; neighbours 1 Ge at 1.74 Å, 1 Al at 1.74 Å, 1 Na at 2.40 Å
O ×2 at 0.2576 0.4290 0.7687; neighbours 1 Ge at 1.73 Å, 1 Al at 1.74 Å, 1 K at 2.82 Å, 1 Na at 3.03 Å
O ×2 at 0.2615 0.2382 0.5468; neighbours 1 Ge at 1.73 Å, 1 Al at 1.74 Å, 1 Na at 2.57 Å, 2 K at 3.00–3.52 Å
O ×2 at 0.9455 0.6114 0.7308; neighbours 1 Ge at 1.73 Å, 1 Al at 1.74 Å, 1 Na at 2.41 Å, 1 K at 3.09 Å
O ×2 at 0.2234 0.1009 0.7814; neighbours 1 Ge at 1.74 Å, 1 Al at 1.75 Å, 1 Na at 2.45 Å, 1 K at 2.95 Å
O ×2 at 0.5142 0.6229 0.8554; neighbours 1 Ge at 1.73 Å, 1 Al at 1.75 Å, 1 Na at 2.41 Å
O ×2 at 0.6376 0.1472 0.6607; neighbours 1 Ge at 1.73 Å, 1 Al at 1.74 Å, 1 Na at 2.36 Å
O ×2 at 0.2655 0.6194 0.5502; neighbours 1 Ge at 1.74 Å, 1 Al at 1.74 Å, 1 Na at 2.55 Å, 2 K at 3.06–3.50 Å
O ×2 at 0.9462 0.2460 0.7285; neighbours 1 Ge at 1.73 Å, 1 Al at 1.74 Å, 1 Na at 2.44 Å, 1 K at 3.03 Å
O ×2 at 0.9802 0.4301 0.1569; neighbours 1 Ge at 1.74 Å, 1 Al at 1.75 Å, 1 Na at 2.42 Å, 1 K at 3.37 Å
O ×2 at 0.6910 0.4304 0.5425; neighbours 1 Ge at 1.74 Å, 1 Al at 1.75 Å, 1 Na at 2.39 Å, 1 K at 3.21 Å
O ×2 at 0.7764 0.2571 0.2193; neighbours 1 Ge at 1.74 Å, 1 Al at 1.75 Å, 1 Na at 2.44 Å, 1 K at 2.91 Å
O ×2 at 0.8333 0.6940 0.9766; neighbours 1 Ge at 1.73 Å, 1 Al at 1.75 Å, 2 Na at 2.44–3.03 Å
O ×2 at 0.5983 0.9304 0.8508; neighbours 1 Ge at 1.73 Å, 1 Al at 1.74 Å, 1 Na at 2.37 Å
O ×2 at 0.8322 0.1628 0.9748; neighbours 1 Ge at 1.73 Å, 1 Al at 1.74 Å, 2 Na at 2.42–3.04 Å
O ×2 at 0.6385 0.7099 0.6616; neighbours 1 Ge at 1.73 Å, 1 Al at 1.75 Å, 1 Na at 2.38 Å
Volume 379.3 Å³ per formula unit, formation energy -7033 kJ/mol

CaTi3P4O14
Space group P2_1/c (No. 14), 44 atoms in the conventional cell
Cell: a = 7.509 Å, b = 7.635 Å, c = 9.603 Å, β = 110.75 °
Ca ×2 at 0.5000 0.0000 0.0000; neighbours 8 O at 2.42–2.83 Å
Ti ×4 at 0.1819 0.1388 0.5225; neighbours 6 O at 2.13–2.24 Å
Ti ×2 at 0.0000 0.0000 0.0000; neighbours 6 O at 2.13–2.25 Å
P ×4 at 0.5923 0.9352 0.7023; neighbours 4 O at 1.50–1.60 Å
P ×4 at 0.8670 0.2064 0.6860; neighbours 4 O at 1.51–1.59 Å
O ×4 at 0.8173 0.3800 0.6058; neighbours 1 P at 1.51 Å, 1 Ti at 2.18 Å, 1 Ca at 2.42 Å
O ×4 at 0.2909 0.3952 0.6337; neighbours 1 P at 1.54 Å, 2 Ti at 2.24 Å, 1 Ca at 2.49 Å
O ×4 at 0.6251 0.8008 0.5979; neighbours 1 P at 1.51 Å, 1 Ti at 2.20 Å, 1 Ca at 2.53 Å
O ×4 at 0.6669 0.1205 0.6666; neighbours 2 P at 1.59 Å
O ×4 at 0.3903 0.5261 0.1868; neighbours 1 P at 1.50 Å, 1 Ti at 2.18 Å, 1 Ca at 2.83 Å
O ×4 at 0.0269 0.7847 0.1472; neighbours 1 P at 1.52 Å, 2 Ti at 2.13 Å
O ×4 at 0.9650 0.4151 0.1113; neighbours 1 P at 1.51 Å, 2 Ti at 2.13–2.19 Å
Volume 257.4 Å³ per formula unit, formation energy -5757 kJ/mol